# Polymorphs of Li2Ti3O7 (calculated, from a machine-learned potential, ±8 kJ/mol)

a) C2/c, 129.3 Å³ per formula unit, energy above the lowest 67.0 kJ/mol
   Li: 5 O at 2.06–2.26 Å
   Ti: 5 to 6 O at 1.80–2.12 Å
   O: 2 to 3 Ti at 1.80–2.12 Å, 1 to 2 Li at 2.06–2.26 Å
b) P2_1/m, 130.2 Å³ per formula unit, energy above the lowest 48.8 kJ/mol
   Li: 3 to 4 O at 1.83–2.18 Å
   Ti: 6 O at 1.67–2.26 Å
   O: 1 to 4 Ti at 1.67–2.26 Å, 0 to 2 Li at 1.83–2.18 Å
c) P2_1/m, 128.8 Å³ per formula unit, energy above the lowest 0.0 kJ/mol
   Li: 4 to 5 O at 1.95–2.38 Å
   Ti: 6 O at 1.74–2.26 Å
   O: 1 to 4 Ti at 1.74–2.26 Å, 0 to 4 Li at 1.95–2.38 Å